## Crystal structures (computed, machine-learned potential, ±0.7 kcal/mol per atom)

K4Na4Ba2MnTi8Si16O66
Space group P-1 (No. 2), 101 atoms in the conventional cell
Cell: a = 10.277 Å, b = 10.361 Å, c = 14.022 Å, α = 69.79 °, β = 70.05 °, γ = 82.67 °
K ×2 at 0.5958 0.5955 0.8274; neighbours 11 O at 2.76–3.40 Å
K ×2 at 0.0968 0.0888 0.3168; neighbours 11 O at 2.64–3.48 Å
Ba ×2 at 0.4382 0.4399 0.6618; neighbours 11 O at 2.80–3.09 Å
Na ×2 at 0.0201 0.4894 0.6651; neighbours 8 O at 2.34–2.98 Å
Na ×2 at 0.5963 0.9952 0.2987; neighbours 6 O at 2.30–2.82 Å
Ti ×2 at 0.2428 0.7342 0.7411; neighbours 6 O at 1.75–2.17 Å
Ti ×2 at 0.2516 0.7493 0.2501; neighbours 6 O at 1.89–2.03 Å
Ti ×2 at 0.2835 0.7268 0.4892; neighbours 6 O at 1.78–2.08 Å
Ti ×2 at 0.2206 0.7610 0.0154; neighbours 6 O at 1.77–2.13 Å
Mn ×1 at 0.0000 0.0000 0.0000; neighbours 6 O at 1.65–1.96 Å
Si ×2 at 0.7653 0.5477 0.5540; neighbours 4 O at 1.60–1.65 Å
Si ×2 at 0.4550 0.2302 0.4444; neighbours 4 O at 1.60–1.65 Å
Si ×2 at 0.0451 0.2607 0.0578; neighbours 4 O at 1.60–1.64 Å
Si ×2 at 0.7371 0.9576 0.9418; neighbours 4 O at 1.60–1.64 Å
Si ×2 at 0.2312 0.0082 0.5493; neighbours 4 O at 1.60–1.64 Å
Si ×2 at 0.9919 0.7638 0.4483; neighbours 4 O at 1.59–1.64 Å
Si ×2 at 0.2606 0.4830 0.9465; neighbours 4 O at 1.61–1.65 Å
Si ×2 at 0.5150 0.7358 0.0525; neighbours 4 O at 1.61–1.65 Å
O ×2 at 0.3035 0.5181 0.5059; neighbours 1 Si at 1.61 Å, 1 Ti at 2.08 Å, 2 Ba at 2.81–2.84 Å, 1 Na at 2.98 Å
O ×2 at 0.4790 0.7046 0.4932; neighbours 1 Si at 1.62 Å, 1 Ti at 2.01 Å, 2 Ba at 2.89 Å
O ×2 at 0.9733 0.1910 0.9993; neighbours 1 Si at 1.64 Å, 1 Mn at 1.96 Å, 1 Ti at 2.05 Å
O ×2 at 0.8069 0.0260 0.0020; neighbours 1 Si at 1.64 Å, 1 Mn at 1.96 Å, 1 Ti at 2.13 Å
O ×2 at 0.1728 0.7179 0.1566; neighbours 2 Ti at 1.77–1.89 Å, 1 Na at 2.96 Å
O ×2 at 0.2737 0.8315 0.8462; neighbours 2 Ti at 2.12–2.17 Å, 1 Na at 2.32 Å
O ×2 at 0.2391 0.6516 0.6520; neighbours 2 Ti at 1.75–2.04 Å, 1 Ba at 2.80 Å, 1 Na at 2.90 Å
O ×2 at 0.3434 0.7537 0.3485; neighbours 2 Ti at 1.78–1.93 Å, 1 Ba at 2.81 Å
O ×2 at 0.0833 0.7066 0.5275; neighbours 1 Si at 1.61 Å, 1 Ti at 1.96 Å, 1 Na at 2.39 Å, 1 K at 3.48 Å
O ×2 at 0.2792 0.9192 0.4692; neighbours 1 Si at 1.61 Å, 1 Ti at 1.91 Å, 1 K at 3.24 Å
O ×2 at 0.2077 0.5792 0.0212; neighbours 1 Si at 1.61 Å, 1 Ti at 1.88 Å, 1 K at 3.35 Å
O ×2 at 0.4134 0.7758 0.9801; neighbours 1 Si at 1.62 Å, 1 Ti at 1.88 Å, 1 K at 3.27 Å
O ×2 at 0.1755 0.9158 0.6724; neighbours 1 Si at 1.60 Å, 1 Ti at 1.95 Å, 1 K at 2.76 Å, 1 Na at 2.82 Å
O ×2 at 0.0847 0.8243 0.3259; neighbours 1 Si at 1.59 Å, 1 Ti at 1.91 Å, 1 K at 2.72 Å
O ×2 at 0.3298 0.5666 0.8217; neighbours 1 Si at 1.61 Å, 1 Ti at 2.01 Å, 1 Ba at 2.82 Å, 1 K at 2.82 Å
O ×2 at 0.4350 0.6693 0.1786; neighbours 1 Si at 1.61 Å, 1 Ti at 2.03 Å, 1 Ba at 2.80 Å, 1 K at 2.84 Å
O ×2 at 0.1093 0.1138 0.5150; neighbours 2 Si at 1.64 Å, 2 K at 2.92–2.96 Å
O ×2 at 0.3821 0.3837 0.9878; neighbours 2 Si at 1.65 Å, 2 K at 2.76–3.02 Å
O ×2 at 0.3587 0.1020 0.5336; neighbours 2 Si at 1.63 Å, 1 Na at 2.40 Å
O ×2 at 0.8935 0.6422 0.4619; neighbours 2 Si at 1.63 Å, 1 Na at 2.47 Å
O ×2 at 0.1387 0.3849 0.9628; neighbours 2 Si at 1.62 Å
O ×2 at 0.6088 0.8635 0.0313; neighbours 2 Si at 1.62 Å
O ×2 at 0.6466 0.6490 0.6070; neighbours 2 Si at 1.65 Å, 1 K at 2.81 Å, 1 Ba at 2.96 Å
O ×2 at 0.1482 0.1455 0.1085; neighbours 2 Si at 1.63 Å, 1 K at 2.64 Å
O ×2 at 0.9374 0.3094 0.1524; neighbours 1 Si at 1.60 Å, 1 Ti at 1.93 Å, 1 K at 3.35 Å
O ×2 at 0.6912 0.0701 0.8470; neighbours 1 Si at 1.60 Å, 1 Ti at 1.92 Å, 1 K at 3.32 Å
O ×2 at 0.8109 0.4430 0.6515; neighbours 1 Si at 1.60 Å, 1 Ti at 2.03 Å, 1 Na at 2.34 Å, 1 K at 3.40 Å
O ×2 at 0.5636 0.1926 0.3449; neighbours 1 Si at 1.60 Å, 1 Ti at 2.03 Å, 1 Na at 2.30 Å, 1 K at 3.38 Å
O ×2 at 0.0524 0.0504 0.8674; neighbours 1 Mn at 1.65 Å
O ×2 at 0.1552 0.2957 0.7619; neighbours 1 O at 1.21 Å, 1 Na at 2.55 Å, 1 Ba at 3.09 Å
O ×2 at 0.7668 0.7752 0.2858; neighbours 1 O at 1.21 Å, 1 Na at 2.71 Å, 1 Ba at 2.99 Å
O ×2 at 0.9019 0.6001 0.7970; neighbours 1 Na at 2.41 Å, 2 K at 3.03–3.06 Å
O ×2 at 0.3993 0.0646 0.2317; neighbours 1 Na at 2.44 Å, 2 K at 2.94–3.33 Å
Volume 1316.9 Å³ per formula unit, formation energy -6069 kcal/mol

NaErS2O8
Space group P2_1/m (No. 11), 24 atoms in the conventional cell
Cell: a = 4.628 Å, b = 6.836 Å, c = 9.479 Å, β = 97.11 °
Na ×2 at 0.1339 0.2500 0.8478; neighbours 8 O at 2.27–2.91 Å
Er ×2 at 0.8509 0.7500 0.6799; neighbours 8 O at 2.24–2.61 Å
S ×2 at 0.6384 0.2500 0.5725; neighbours 4 O at 1.46–1.49 Å
S ×2 at 0.3358 0.7500 0.9115; neighbours 4 O at 1.44–1.48 Å
O ×2 at 0.6703 0.2500 0.9369; neighbours 1 S at 1.44 Å, 2 Na at 2.40–2.52 Å
O ×2 at 0.6414 0.7500 0.8812; neighbours 1 S at 1.48 Å, 1 Er at 2.24 Å, 1 Na at 2.65 Å
O ×4 at 0.2355 0.5766 0.3539; neighbours 1 S at 1.46 Å, 1 Er at 2.28 Å, 1 Na at 2.68 Å
O ×2 at 0.6809 0.7500 0.4351; neighbours 1 S at 1.47 Å, 1 Er at 2.36 Å, 1 Na at 2.91 Å
O ×2 at 0.7003 0.2500 0.4216; neighbours 1 S at 1.49 Å, 2 Er at 2.39–2.61 Å
O ×4 at 0.8187 0.0799 0.1602; neighbours 1 S at 1.48 Å, 1 Na at 2.27 Å, 1 Er at 2.33 Å
Volume 148.8 Å³ per formula unit, formation energy -652 kcal/mol

TbSeI
Space group C2/m (No. 12), 12 atoms in the conventional cell
Cell: a = 7.359 Å, b = 4.248 Å, c = 13.291 Å, β = 100.75 °
Tb ×4 at 0.7622 0.5000 0.7873; neighbours 3 Se at 2.75–2.77 Å, 3 I at 3.18 Å
Se ×4 at 0.8739 0.5000 0.1158; neighbours 3 Tb at 2.75–2.77 Å
I ×4 at 0.3767 0.5000 0.6322; neighbours 3 Tb at 3.18 Å
Volume 102.0 Å³ per formula unit, formation energy -127 kcal/mol